Relaxed crystal structures (computed, from a machine-learned potential, ±0.05 eV/atom)

### Ho5Ge3C
Space group P6_3/mcm (No. 193), 18 atoms in the conventional cell
Cell: a = 8.378 Å, c = 6.357 Å
Ho ×4 at 0.3333 0.6667 0.5000
Ho ×6 at 0.7775 0.0000 0.2500
Ge ×6 at 0.4101 0.0000 0.2500
C ×2 at 0.0000 0.0000 0.5000
Volume 193.2 Å³ per formula unit, formation energy -0.874 eV/atom

### Cu3YS3
Space group R-3 (No. 148), 42 atoms in the conventional cell
Cell: a = 6.677 Å, c = 18.951 Å
Y ×6 at 0.0000 0.0000 0.8336
Cu ×18 at 0.0046 0.3330 0.9571
S ×18 at 0.6663 0.6657 0.0842
Volume 122.0 Å³ per formula unit, formation energy -1.083 eV/atom

### BC7
Space group P3m1 (No. 156), 8 atoms in the conventional cell
Cell: a = 2.523 Å, c = 8.497 Å
B ×1 at 0.0000 0.0000 0.3244
C ×1 at 0.0000 0.0000 0.5127
C ×1 at 0.3333 0.6667 0.9991
C ×1 at 0.3333 0.6667 0.8164
C ×1 at 0.6667 0.3333 0.7551
C ×1 at 0.6667 0.3333 0.5743
C ×1 at 0.6667 0.3333 0.0626
C ×1 at 0.6667 0.3333 0.2378
Volume 46.8 Å³ per formula unit, formation energy 0.154 eV/atom

### VOF3
Space group P1 (No. 1), 10 atoms in the conventional cell
Cell: a = 4.643 Å, b = 4.665 Å, c = 8.133 Å, α = 84.68 °, β = 86.80 °, γ = 65.02 °
V ×1 at 0.7028 0.9722 0.4983
V ×1 at 0.3115 0.0236 0.0012
O ×1 at 0.8720 0.7842 0.6605
O ×1 at 0.3015 0.1906 0.1613
F ×1 at 0.6721 0.3555 0.4946
F ×1 at 0.3208 0.9949 0.5091
F ×1 at 0.6071 0.6438 0.0212
F ×1 at 0.3550 0.2570 0.8330
F ×1 at 0.9537 0.9971 0.9887
F ×1 at 0.9241 0.7811 0.3320
Volume 79.5 Å³ per formula unit, formation energy -2.611 eV/atom

### PrZrO14
Space group P1 (No. 1), 32 atoms in the conventional cell
Cell: a = 7.364 Å, b = 7.431 Å, c = 9.160 Å, α = 83.84 °, β = 77.94 °, γ = 68.24 °
Pr ×1 at 0.9915 0.0837 0.0388
Pr ×1 at 0.4183 0.0606 0.2799
Zr ×1 at 0.5582 0.4250 0.2233
Zr ×1 at 0.6162 0.7104 0.9239
O ×1 at 0.1168 0.0817 0.7691
O ×1 at 0.3172 0.3525 0.2941
O ×1 at 0.1993 0.0606 0.1979
O ×1 at 0.6615 0.1507 0.1389
O ×1 at 0.8704 0.3856 0.1584
O ×1 at 0.5029 0.4789 0.4790
O ×1 at 0.3097 0.0049 0.5503
O ×1 at 0.4079 0.5926 0.0335
O ×1 at 0.5392 0.0277 0.8506
O ×1 at 0.3158 0.7885 0.9690
O ×1 at 0.1935 0.4830 0.8234
O ×1 at 0.9635 0.8955 0.5481
O ×1 at 0.6167 0.7993 0.1353
O ×1 at 0.8455 0.8664 0.8898
O ×1 at 0.6517 0.1831 0.4036
O ×1 at 0.0112 0.7401 0.2096
O ×1 at 0.6722 0.6899 0.6846
O ×1 at 0.6744 0.5197 0.7469
O ×1 at 0.2127 0.3724 0.9302
O ×1 at 0.0123 0.4046 0.5403
O ×1 at 0.5242 0.7195 0.2698
O ×1 at 0.9649 0.2971 0.4800
O ×1 at 0.7181 0.0361 0.8362
O ×1 at 0.9050 0.7029 0.3176
O ×1 at 0.0933 0.7438 0.5689
O ×1 at 0.7939 0.4301 0.0158
O ×1 at 0.2589 0.1157 0.6661
O ×1 at 0.5629 0.2975 0.5273
Volume 227.5 Å³ per formula unit, formation energy -0.956 eV/atom

### SrTiSnNbO6
Space group F-43m (No. 216), 40 atoms in the conventional cell
Cell: a = 7.917 Å
Sr ×4 at 0.7500 0.7500 0.7500
Ti ×4 at 0.0000 0.5000 0.5000
Nb ×4 at 0.5000 0.5000 0.5000
Sn ×4 at 0.2500 0.2500 0.2500
O ×24 at 0.0000 0.2513 0.5000
Volume 124.1 Å³ per formula unit, formation energy -2.762 eV/atom

### K2TlCuBr6
Space group Fm-3m (No. 225), 40 atoms in the conventional cell
Cell: a = 10.616 Å
K ×8 at 0.7500 0.7500 0.2500
Tl ×4 at 0.5000 0.0000 0.0000
Cu ×4 at 0.0000 0.0000 0.0000
Br ×24 at 0.7571 0.0000 0.0000
Volume 299.1 Å³ per formula unit, formation energy -1.078 eV/atom

### Rb2PtI5O2
Space group Cm (No. 8), 40 atoms in the conventional cell
Cell: a = 8.351 Å, b = 12.050 Å, c = 13.281 Å, β = 92.47 °
Rb ×4 at 0.6204 0.7589 0.7251
Rb ×4 at 0.4074 0.7184 0.2376
Pt ×2 at 0.8768 0.0000 0.4798
Pt ×2 at 0.0822 0.0000 0.9832
I ×2 at 0.1724 0.0000 0.5546
I ×2 at 0.6102 0.0000 0.3828
I ×2 at 0.3622 0.0000 0.8934
I ×2 at 0.7966 0.0000 0.0684
I ×4 at 0.3563 0.7148 0.5016
I ×4 at 0.6019 0.7216 0.9934
I ×2 at 0.9230 0.0000 0.8054
I ×2 at 0.2440 0.0000 0.1626
O ×4 at 0.3584 0.1167 0.8071
O ×4 at 0.6220 0.1174 0.2966
Volume 333.8 Å³ per formula unit, formation energy -0.739 eV/atom